Nb2XRu, X = Cr, Mo and W, space group Fm-3m (No. 225) (calculated, ±0.05 eV per atom)

compound	a (Å)	X–Nb distance (Å)	energy of formation (eV per formula unit)
Nb2CrRu	6.245	2.70	-0.74
Nb2MoRu	6.350	2.75	-1.08
Nb2WRu	6.364	2.76	-0.70

Nb3Q, Q = Al, Ga and In, space group Pm-3n (No. 223) (±0.05 eV/atom)

| compound | a (Å) | Q–Nb distance (Å) | energy of formation (eV/atom) |
| --- | --- | --- | --- |
| Nb3Al | 5.165 | 2.89 | -0.189 |
| Nb3Ga | 5.147 | 2.88 | -0.225 |
| Nb3In | 5.281 | 2.95 | -0.060 |

Nb3J, J = Os, Ir, Pt and Au, space group Pm-3n (No. 223) (±0.05 eV per atom)

compound  a (Å)  volume per formula unit (Å³)  J–Nb distance (Å)  energy of formation (eV per formula unit)
Nb3Os     5.128  67.4                          2.87               -1.08
Nb3Ir     5.125  67.3                          2.87               -1.79
Nb3Pt     5.146  68.1                          2.88               -1.73
Nb3Au     5.191  70.0                          2.90               -0.50

Z4C3, Z = V, Nb and Ta, space group R3m (No. 160)

- V4C3: a 2.921 Å, c 27.896 Å, volume per formula unit 68.7 Å³, Z–C distance 1.98 Å, energy of formation -3.19 eV per formula unit
- Nb4C3: a 3.127 Å, c 30.520 Å, volume per formula unit 86.2 Å³, Z–C distance 2.15 Å, energy of formation -4.39 eV per formula unit
- Ta4C3: a 3.111 Å, c 30.546 Å, volume per formula unit 85.3 Å³, Z–C distance 2.15 Å, energy of formation -4.86 eV per formula unit

NbX2, X = Cr, Fe, Co, Ni and Zn, space group P6_3/mmc (No. 194) (±5 kJ/mol per atom)

compound  a (Å)  c (Å)   energy of formation (kJ/mol)
NbCr2     4.928  16.102  -12
NbFe2     4.831  15.757  -34
NbCo2     4.761  15.511  -51
NbNi2     4.775  15.583  -58
NbZn2     5.031  16.308  -51

NbJSi, J = Ni, Pd and Pt, space group Pnma (No. 62) (±0.05 eV per atom)

compound  a (Å)  b (Å)  c (Å)  volume per formula unit (Å³)  J–Si distance (Å)  energy of formation (eV per formula unit)
NbNiSi    6.208  3.662  7.076  40.2                          2.29               -2.25
NbPdSi    6.420  3.743  7.411  44.5                          2.41               -2.21
NbPtSi    6.408  3.813  7.349  44.9                          2.39               -2.49